## Relaxed crystal structures (calculated, ±0.03 eV/atom)

### VSi2O6
Space group Pbca (No. 61), 72 atoms in the conventional cell
Cell: a = 5.250 Å, b = 17.752 Å, c = 8.576 Å
V ×8 at 0.1240 0.3748 0.1464
Si ×8 at 0.2130 0.4766 0.8335
Si ×8 at 0.9505 0.2753 0.8381
O ×8 at 0.4596 0.4448 0.7468
O ×8 at 0.2911 0.4320 0.3243
O ×8 at 0.2203 0.4436 0.0118
O ×8 at 0.9330 0.3181 0.3218
O ×8 at 0.4845 0.3048 0.4868
O ×8 at 0.1886 0.3046 0.7371
Volume 99.9 Å³ per formula unit, formation energy -2.867 eV/atom

---

### VSiO3
Space group C2/c (No. 15), 40 atoms in the conventional cell
Cell: a = 9.504 Å, b = 8.927 Å, c = 4.968 Å, β = 100.36 °
V ×4 at 0.0000 0.9074 0.7500
V ×4 at 0.0000 0.2755 0.7500
Si ×8 at 0.7995 0.4101 0.2085
O ×8 at 0.6265 0.4071 0.1471
O ×8 at 0.8532 0.5568 0.4115
O ×8 at 0.8756 0.2672 0.3555
Volume 51.8 Å³ per formula unit, formation energy -2.765 eV/atom

---

### V2SiO4
Space group Pnma (No. 62), 28 atoms in the conventional cell
Cell: a = 10.400 Å, b = 6.067 Å, c = 4.831 Å
V ×4 at 0.0000 0.5000 0.5000
V ×4 at 0.7276 0.2500 0.4940
Si ×4 at 0.5947 0.7500 0.4283
O ×4 at 0.4495 0.7500 0.2910
O ×4 at 0.4056 0.2500 0.2380
O ×8 at 0.6618 0.9637 0.2785
Volume 76.2 Å³ per formula unit, formation energy -2.586 eV/atom

---

### ZnVSi2O6
Space group Pbca (No. 61), 80 atoms in the conventional cell
Cell: a = 5.169 Å, b = 18.438 Å, c = 8.824 Å
V ×8 at 0.3358 0.1222 0.4768
Zn ×8 at 0.6488 0.6232 0.6531
Si ×8 at 0.5274 0.2312 0.1577
Si ×8 at 0.6980 0.5264 0.3369
O ×8 at 0.9803 0.6921 0.9974
O ×8 at 0.3106 0.9355 0.5166
O ×8 at 0.6944 0.0612 0.8378
O ×8 at 0.8923 0.9465 0.6947
O ×8 at 0.9874 0.8185 0.1572
O ×8 at 0.1918 0.7002 0.2762
Volume 105.1 Å³ per formula unit, formation energy -2.688 eV/atom

---

### Zn3V2Si4O14
Space group C2/c (No. 15), 92 atoms in the conventional cell
Cell: a = 16.233 Å, b = 7.625 Å, c = 9.708 Å, β = 122.23 °
V ×4 at 0.5000 0.3030 0.2500
V ×4 at 0.0000 0.0000 0.0000
Zn ×8 at 0.6709 0.3882 0.9009
Zn ×4 at 0.5000 0.8959 0.2500
Si ×8 at 0.3179 0.2100 0.2913
Si ×8 at 0.8795 0.6450 0.9004
O ×8 at 0.5662 0.2757 0.6646
O ×8 at 0.4180 0.5376 0.5824
O ×8 at 0.5520 0.9091 0.9116
O ×8 at 0.5967 0.6576 0.6760
O ×8 at 0.2802 0.7720 0.3739
O ×8 at 0.6534 0.9866 0.7324
O ×8 at 0.2034 0.6964 0.0646
Volume 254.1 Å³ per formula unit, formation energy -2.633 eV/atom

---

### Zn3V2Si3O12
Space group C2/c (No. 15), 160 atoms in the conventional cell
Cell: a = 11.659 Å, b = 16.705 Å, c = 9.929 Å, β = 123.24 °
V ×4 at 0.7500 0.2500 0.0000
V ×4 at 0.0000 0.5000 0.0000
V ×4 at 0.5000 0.5000 0.0000
V ×4 at 0.7500 0.7500 0.0000
Zn ×8 at 0.8232 0.4344 0.6285
Zn ×8 at 0.8953 0.8051 0.8472
Zn ×4 at 0.0000 0.8983 0.2500
Zn ×4 at 0.5000 0.8687 0.2500
Si ×8 at 0.7459 0.1229 0.7379
Si ×8 at 0.8122 0.9365 0.6329
Si ×8 at 0.9430 0.6880 0.3873
O ×8 at 0.8131 0.6979 0.7129
O ×8 at 0.6574 0.0353 0.9917
O ×8 at 0.4874 0.9032 0.8735
O ×8 at 0.8709 0.5560 0.7957
O ×8 at 0.0573 0.7586 0.4373
O ×8 at 0.9049 0.9002 0.3713
O ×8 at 0.8434 0.9365 0.8171
O ×8 at 0.7564 0.8593 0.0814
O ×8 at 0.0852 0.6981 0.9693
O ×8 at 0.6931 0.8035 0.7930
O ×8 at 0.6010 0.4986 0.3978
O ×8 at 0.1433 0.8443 0.8722
Volume 202.2 Å³ per formula unit, formation energy -2.552 eV/atom

---

### ZnVSi4O10
Space group Ccce (No. 68), 128 atoms in the conventional cell, origin choice 2
Cell: a = 10.054 Å, b = 10.250 Å, c = 14.460 Å
V ×8 at 0.7500 0.0000 0.0493
Zn ×8 at 0.5000 0.2500 0.9931
Si ×16 at 0.4546 0.9481 0.1468
Si ×16 at 0.6974 0.2893 0.1459
O ×16 at 0.5703 0.9096 0.0765
O ×16 at 0.6535 0.1828 0.0704
O ×16 at 0.6276 0.9247 0.8882
O ×16 at 0.8544 0.3241 0.1475
O ×8 at 0.5000 0.4800 0.7500
O ×8 at 0.8458 0.2500 0.7500
Volume 186.3 Å³ per formula unit, formation energy -2.805 eV/atom

---

### WSi2O6
Space group P2_1/c (No. 14), 72 atoms in the conventional cell
Cell: a = 5.160 Å, b = 18.515 Å, c = 8.574 Å, β = 92.68 °
Si ×4 at 0.0377 0.7753 0.1675
Si ×4 at 0.2321 0.4764 0.3424
Si ×4 at 0.2733 0.9684 0.3434
Si ×4 at 0.4538 0.2206 0.6448
W ×4 at 0.4345 0.8745 0.6790
W ×4 at 0.8508 0.6247 0.3375
O ×4 at 0.4457 0.3062 0.9676
O ×4 at 0.7196 0.0624 0.4843
O ×4 at 0.2125 0.9342 0.8297
O ×4 at 0.7423 0.9418 0.6567
O ×4 at 0.9758 0.0572 0.7593
O ×4 at 0.4625 0.1903 0.1400
O ×4 at 0.9951 0.1923 0.0046
O ×4 at 0.9312 0.1853 0.3175
O ×4 at 0.2008 0.3010 0.2325
O ×4 at 0.2956 0.8069 0.2567
O ×4 at 0.5282 0.9484 0.2526
O ×4 at 0.2580 0.0520 0.0196
Volume 102.3 Å³ per formula unit, formation energy -2.672 eV/atom